# Crystal structures (computed, ±1.2 kcal/mol per atom)

Dy2Cu12Ga5
Space group R-3m (No. 166), 57 atoms in the conventional cell
Cell: a = 8.663 Å, c = 12.560 Å
Dy ×6; neighbours 15 Cu at 3.03–3.26 Å, 4 Ga at 3.09–3.35 Å, 1 Dy at 3.92 Å
Ga ×9; neighbours 8 Cu at 2.48–2.53 Å, 2 Ga at 2.65 Å, 2 Dy at 3.35 Å
Ga ×6; neighbours 4 Ga at 2.46–2.65 Å, 9 Cu at 2.74–2.89 Å, 1 Dy at 3.09 Å
Cu ×18; neighbours 4 Ga at 2.48–2.89 Å, 6 Cu at 2.57–2.63 Å, 2 Dy at 3.03 Å
Cu ×18; neighbours 6 Cu at 2.49–2.63 Å, 3 Ga at 2.53–2.74 Å, 3 Dy at 3.04–3.26 Å
Volume 272.1 Å³ per formula unit, formation energy -112 kcal/mol
Same arrangement of atoms: Eu2Mn5Al12, Y2Mn5Co12

---

Cu3PbTeO8
Space group Fdd2 (No. 43), 104 atoms in the conventional cell
Cell: a = 5.627 Å, b = 9.689 Å, c = 24.716 Å
Cu ×8; neighbours 6 O at 1.86–2.43 Å
Cu ×8; neighbours 6 O at 1.84–2.44 Å
Cu ×8; neighbours 4 O at 1.92–1.94 Å
Te ×8; neighbours 6 O at 1.87–2.06 Å
Pb ×8; neighbours 6 O at 2.45–2.66 Å
O ×16; neighbours 2 Cu at 1.84 Å, 1 Pb at 2.45 Å
O ×16; neighbours 1 Te at 1.87 Å, 1 Cu at 1.92 Å, 1 Pb at 2.66 Å
O ×16; neighbours 2 Cu at 1.91 Å, 1 Te at 2.06 Å
O ×16; neighbours 1 Te at 1.91 Å, 3 Cu at 1.94–2.44 Å, 1 Pb at 2.65 Å
Volume 168.5 Å³ per formula unit, formation energy -237 kcal/mol

---

RbMg6BiO8
Space group Pm (No. 6), 16 atoms in the conventional cell
Cell: a = 3.605 Å, b = 4.141 Å, c = 13.469 Å, β = 95.40 °
Rb ×1; neighbours 10 O at 2.68–3.62 Å
Mg ×1; neighbours 5 O at 2.01–2.07 Å
Mg ×1; neighbours 5 O at 2.03–2.07 Å
Mg ×1; neighbours 5 O at 2.00–2.07 Å
Mg ×1; neighbours 5 O at 2.01–2.07 Å
Mg ×1; neighbours 5 O at 2.04–2.27 Å
Mg ×1; neighbours 5 O at 1.99–2.07 Å
Bi ×1; neighbours 4 O at 2.05–2.48 Å
O ×1; neighbours 4 Mg at 2.00–2.08 Å, 2 Rb at 2.80–2.86 Å
O ×1; neighbours 5 Mg at 2.01–2.07 Å
O ×1; neighbours 5 Mg at 2.03–2.07 Å, 2 Rb at 3.62 Å
O ×1; neighbours 4 Mg at 2.04–2.07 Å, 1 Bi at 2.48 Å
O ×1; neighbours 1 Mg at 2.01 Å, 2 Bi at 2.26 Å, 2 Rb at 2.85–3.36 Å
O ×1; neighbours 5 Mg at 2.00–2.07 Å
O ×1; neighbours 1 Bi at 2.05 Å, 1 Mg at 2.27 Å, 4 Rb at 2.68–2.83 Å
O ×1; neighbours 5 Mg at 1.99–2.07 Å
Volume 200.2 Å³ per formula unit, formation energy -942 kcal/mol

---

KEuGeS4
Space group P2_1 (No. 4), 14 atoms in the conventional cell
Cell: a = 6.513 Å, b = 6.640 Å, c = 8.556 Å, β = 107.89 °
K ×2; neighbours 8 S at 3.17–3.62 Å
Eu ×2; neighbours 7 S at 2.81–2.96 Å
Ge ×2; neighbours 4 S at 2.18–2.21 Å
S ×2; neighbours 1 Ge at 2.21 Å, 2 Eu at 2.83–2.96 Å, 1 K at 3.17 Å
S ×2; neighbours 1 Ge at 2.18 Å, 1 Eu at 2.81 Å, 3 K at 3.19–3.62 Å
S ×2; neighbours 1 Ge at 2.21 Å, 2 Eu at 2.85 Å, 2 K at 3.33–3.46 Å
S ×2; neighbours 1 Ge at 2.21 Å, 2 Eu at 2.88–2.91 Å, 2 K at 3.31–3.41 Å
Volume 176.1 Å³ per formula unit, formation energy -216 kcal/mol